## Relaxed crystal structures (computed, machine-learned potential, ±0.05 eV/atom)

### MgNi4S8
Space group I-4m2 (No. 119), 26 atoms in the conventional cell
Cell: a = 6.855 Å, c = 11.127 Å
Mg ×2 at 0.0000 0.5000 0.2500; neighbours 4 S at 2.46 Å
Ni ×8 at 0.5000 0.2504 0.5513; neighbours 5 S at 2.20–2.34 Å
S ×8 at 0.8478 0.0000 0.1499; neighbours 1 S at 2.09 Å, 3 Ni at 2.28–2.34 Å
S ×8 at 0.0000 0.3004 0.4338; neighbours 2 Ni at 2.20 Å, 1 Mg at 2.46 Å
Volume 261.4 Å³ per formula unit, formation energy -0.294 eV/atom

### K2AgPrI6
Space group Fm-3m (No. 225), 40 atoms in the conventional cell
Cell: a = 12.024 Å
K ×8 at 0.2500 0.2500 0.7500; neighbours 12 I at 4.25 Å
Pr ×4 at 0.0000 0.5000 0.0000; neighbours 6 I at 3.06 Å
Ag ×4 at 0.5000 0.5000 0.0000; neighbours 6 I at 2.95 Å
I ×24 at 0.7457 0.5000 0.0000; neighbours 1 Ag at 2.95 Å, 1 Pr at 3.06 Å, 4 K at 4.25 Å
Volume 434.6 Å³ per formula unit, formation energy -1.304 eV/atom
Same arrangement of atoms: Sr2TbTiO6, Ba2TbSnO6, Sr2CaMoO6, Cs2ScInI6

### Ho2OsPt
Space group Fm-3m (No. 225), 16 atoms in the conventional cell
Cell: a = 6.788 Å
Ho ×8 at 0.2500 0.2500 0.7500; neighbours 4 Pt at 2.94 Å, 4 Os at 2.94 Å, 18 Ho at 3.39–4.80 Å
Os ×4 at 0.0000 0.0000 0.0000; neighbours 8 Ho at 2.94 Å, 6 Pt at 3.39 Å
Pt ×4 at 0.0000 0.5000 0.0000; neighbours 8 Ho at 2.94 Å, 6 Os at 3.39 Å
Volume 78.2 Å³ per formula unit, formation energy -0.658 eV/atom

### Sr2PtH6
Space group Cmce (No. 64), 36 atoms in the conventional cell
Cell: a = 13.583 Å, b = 5.598 Å, c = 5.596 Å
Sr ×8 at 0.8541 0.5000 0.0000; neighbours 13 H at 2.43–3.16 Å
H ×8 at 0.6214 0.5000 0.0000; neighbours 1 Pt at 1.65 Å, 5 Sr at 2.82–3.16 Å
H ×8 at 0.7500 0.7513 0.7500; neighbours 4 Sr at 2.43 Å
H ×8 at 0.5000 0.7110 0.7889; neighbours 2 Pt at 1.67–2.29 Å, 4 Sr at 2.82 Å
Pt ×4 at 0.0000 0.0000 0.0000; neighbours 6 H at 1.65–2.29 Å
Volume 106.4 Å³ per formula unit, formation energy -0.597 eV/atom

### Na9Zn10Ta2P3S15O72
Space group P1 (No. 1), 111 atoms in the conventional cell
Cell: a = 8.597 Å, b = 8.605 Å, c = 21.820 Å, α = 90.53 °, β = 90.82 °, γ = 119.31 °
Na: neighbours 5 to 8 O at 2.26–3.04 Å
Ta: neighbours 6 O at 1.85–2.03 Å
Zn: neighbours 5 to 6 O at 1.90–2.28 Å
P: neighbours 4 O at 1.49–1.63 Å
S: neighbours 4 O at 1.44–1.55 Å
O: neighbours 0 to 1 P at 1.49–1.63 Å, 0 to 1 Zn at 1.90–2.28 Å, 0 to 2 Na at 2.26–3.04 Å, 0 to 1 S at 1.44–1.55 Å, 0 to 1 Ta at 1.85–2.03 Å
Volume 1407.2 Å³ per formula unit, formation energy -1.955 eV/atom

### CaSiO3
Space group P4/mbm (No. 127), 10 atoms in the conventional cell
Cell: a = 5.027 Å, c = 3.563 Å
Ca ×2 at 0.0000 0.5000 0.5000; neighbours 12 O at 2.46–2.57 Å
Si ×2 at 0.5000 0.5000 0.0000; neighbours 6 O at 1.78 Å
O ×4 at 0.2605 0.7605 0.0000; neighbours 2 Si at 1.78 Å, 4 Ca at 2.46–2.57 Å
O ×2 at 0.0000 0.0000 0.5000; neighbours 2 Si at 1.78 Å, 4 Ca at 2.51 Å
Volume 45.0 Å³ per formula unit, formation energy -3.219 eV/atom

### SmBr2
Space group Pnma (No. 62), 12 atoms in the conventional cell
Cell: a = 7.805 Å, b = 4.598 Å, c = 12.328 Å
Sm ×4 at 0.7501 0.2500 0.0009; neighbours 6 Br at 3.03 Å
Br ×4 at 0.5847 0.2500 0.6245; neighbours 3 Sm at 3.04 Å
Br ×4 at 0.4132 0.2500 0.1238; neighbours 3 Sm at 3.03 Å
Volume 110.6 Å³ per formula unit, formation energy -2.267 eV/atom

### ZnCu2SiS4
Space group Pc (No. 7), 16 atoms in the conventional cell
Cell: a = 6.115 Å, b = 6.377 Å, c = 9.595 Å, β = 129.51 °
Zn ×2 at 0.1447 0.6754 0.7286; neighbours 4 S at 2.32–2.34 Å
Cu ×2 at 0.6466 0.6714 0.2236; neighbours 4 S at 2.29–2.32 Å
Cu ×2 at 0.8902 0.8477 0.9739; neighbours 4 S at 2.30–2.36 Å
Si ×2 at 0.3882 0.1741 0.9758; neighbours 4 S at 2.13 Å
S ×2 at 0.5129 0.6719 0.7138; neighbours 1 Si at 2.13 Å, 2 Cu at 2.32–2.34 Å, 1 Zn at 2.34 Å
S ×2 at 0.0344 0.6740 0.2371; neighbours 1 Si at 2.14 Å, 2 Cu at 2.29–2.36 Å, 1 Zn at 2.34 Å
S ×2 at 0.7333 0.1780 0.9723; neighbours 1 Si at 2.13 Å, 2 Cu at 2.30 Å, 1 Zn at 2.32 Å
S ×2 at 0.2723 0.8605 0.9795; neighbours 1 Si at 2.13 Å, 2 Cu at 2.30 Å, 1 Zn at 2.33 Å
Volume 144.3 Å³ per formula unit, formation energy -0.752 eV/atom